## Q2AgMoF6 in Fm-3m (No. 225): Q = K, Rb and Cs (calculated, ±3 kJ/mol per atom)

{"compound": "K2AgMoF6", "a (Å)": "8.761", "Q–F distance (Å)": "3.10", "energy of formation (kJ/mol)": "-2332"}
{"compound": "Rb2AgMoF6", "a (Å)": "8.819", "Q–F distance (Å)": "3.12", "energy of formation (kJ/mol)": "-2372"}
{"compound": "Cs2AgMoF6", "a (Å)": "8.949", "Q–F distance (Å)": "3.17", "energy of formation (kJ/mol)": "-2408"}

---

## Relaxed crystal structures

### AgMo3P2O14
Space group P2_1/m (No. 11), 40 atoms in the conventional cell
Cell: a = 8.106 Å, b = 6.381 Å, c = 10.515 Å, β = 111.52 °
Ag ×2; neighbours 6 O at 2.45–2.65 Å
Mo ×2; neighbours 6 O at 1.67–2.30 Å
Mo ×2; neighbours 6 O at 1.67–2.30 Å
Mo ×2; neighbours 5 O at 1.70–2.02 Å
P ×2; neighbours 4 O at 1.52 Å
P ×2; neighbours 4 O at 1.52–1.53 Å
O ×2; neighbours 1 P at 1.53 Å, 1 Mo at 2.02 Å
O ×2; neighbours 1 P at 1.52 Å, 1 Mo at 1.99 Å
O ×4; neighbours 1 Mo at 1.70 Å, 1 Ag at 2.45 Å
O ×4; neighbours 1 P at 1.53 Å, 1 Mo at 2.00 Å, 1 Ag at 2.63 Å
O ×2; neighbours 1 Mo at 1.67 Å, 1 Ag at 2.49 Å
O ×2; neighbours 1 P at 1.52 Å, 1 Mo at 2.01 Å
O ×4; neighbours 1 P at 1.53 Å, 1 Mo at 2.00 Å
O ×2; neighbours 2 Mo at 1.86–1.94 Å
O ×2; neighbours 2 Mo at 1.86–1.93 Å
O ×2; neighbours 1 P at 1.53 Å, 2 Mo at 2.30 Å
O ×2; neighbours 1 Mo at 1.67 Å, 1 Ag at 2.65 Å
Volume 253.0 Å³ per formula unit, formation energy -3934 kJ/mol

---

### AgMo2P3O13
Space group P2_1/c (No. 14), 76 atoms in the conventional cell
Cell: a = 6.361 Å, b = 22.112 Å, c = 8.676 Å, β = 126.22 °
Ag ×4; neighbours 5 O at 2.34–2.60 Å
Mo ×4; neighbours 6 O at 1.67–2.25 Å
Mo ×4; neighbours 6 O at 1.66–2.14 Å
P ×4; neighbours 4 O at 1.50–1.60 Å
P ×4; neighbours 4 O at 1.50–1.62 Å
P ×4; neighbours 4 O at 1.52–1.55 Å
O ×4; neighbours 2 P at 1.60–1.62 Å, 1 Ag at 2.56 Å
O ×4; neighbours 1 P at 1.52 Å, 1 Mo at 2.25 Å, 1 Ag at 2.34 Å
O ×4; neighbours 1 P at 1.52 Å, 1 Mo at 2.02 Å
O ×4; neighbours 1 P at 1.51 Å, 1 Mo at 2.01 Å
O ×4; neighbours 1 P at 1.53 Å, 1 Mo at 2.00 Å
O ×4; neighbours 1 Mo at 1.67 Å, 1 Ag at 2.60 Å
O ×4; neighbours 1 P at 1.51 Å, 1 Mo at 1.99 Å
O ×4; neighbours 1 Mo at 1.66 Å, 1 Ag at 2.47 Å
O ×4; neighbours 1 P at 1.55 Å, 1 Mo at 2.03 Å, 1 Ag at 2.42 Å
O ×4; neighbours 1 P at 1.52 Å, 1 Mo at 2.02 Å
O ×4; neighbours 1 P at 1.50 Å, 1 Mo at 2.02 Å
O ×4; neighbours 1 P at 1.52 Å, 1 Mo at 2.01 Å
O ×4; neighbours 1 P at 1.50 Å, 1 Mo at 2.14 Å
Volume 246.1 Å³ per formula unit, formation energy -3920 kJ/mol

---

### Ag4Mo2Se3O16
Space group Pbcm (No. 57), 100 atoms in the conventional cell
Cell: a = 5.638 Å, b = 15.889 Å, c = 15.736 Å
Ag ×4; neighbours 6 O at 2.43–2.48 Å
Ag ×8; neighbours 6 O at 2.41–2.57 Å
Ag ×4; neighbours 5 O at 2.32–2.54 Å
Mo ×8; neighbours 6 O at 1.70–2.28 Å
Se ×4; neighbours 3 O at 1.64–1.76 Å
Se ×8; neighbours 4 O at 1.63–1.65 Å
O ×8; neighbours 1 Mo at 1.70 Å, 1 Ag at 2.46 Å
O ×8; neighbours 1 Se at 1.64 Å, 3 Ag at 2.44–2.53 Å
O ×8; neighbours 1 Se at 1.76 Å, 1 Mo at 2.02 Å, 2 Ag at 2.54–2.57 Å
O ×8; neighbours 1 Mo at 1.72 Å, 2 Ag at 2.52–2.55 Å
O ×8; neighbours 1 Se at 1.65 Å, 1 Mo at 2.21 Å
O ×4; neighbours 2 Mo at 1.88 Å
O ×8; neighbours 1 Se at 1.63 Å, 2 Ag at 2.41–2.43 Å
O ×8; neighbours 1 Se at 1.65 Å, 1 Mo at 2.28 Å, 1 Ag at 2.47 Å
O ×4; neighbours 1 Se at 1.64 Å, 1 Ag at 2.32 Å
Volume 352.4 Å³ per formula unit, formation energy -2628 kJ/mol

---

## Relaxed crystal structures (±5 kJ/mol per atom)

### AgMo3P3O16
Space group P-1 (No. 2), 46 atoms in the conventional cell
Cell: a = 6.397 Å, b = 7.571 Å, c = 12.754 Å, α = 80.20 °, β = 79.51 °, γ = 84.08 °
Ag ×2 at 0.4052 0.6716 0.6668
Mo ×2 at 0.7948 0.7826 0.4537
Mo ×2 at 0.9354 0.7917 0.8605
Mo ×2 at 0.5908 0.2442 0.8361
P ×2 at 0.9321 0.5216 0.6825
P ×2 at 0.6946 0.1423 0.5800
P ×2 at 0.4248 0.8295 0.9002
O ×2 at 0.4228 0.0304 0.9006
O ×2 at 0.6574 0.1402 0.7014
O ×2 at 0.8354 0.3945 0.7821
O ×2 at 0.6216 0.2727 0.9854
O ×2 at 0.3917 0.3953 0.8120
O ×2 at 0.6389 0.7579 0.8394
O ×2 at 0.8706 0.0139 0.8709
O ×2 at 0.1901 0.0555 0.6528
O ×2 at 0.9034 0.2201 0.5236
O ×2 at 0.5170 0.2636 0.5309
O ×2 at 0.3094 0.0521 0.4358
O ×2 at 0.1348 0.4308 0.6236
O ×2 at 0.2264 0.4097 0.3932
O ×2 at 0.0937 0.3178 0.0131
O ×2 at 0.9894 0.3216 0.2737
O ×2 at 0.7467 0.2083 0.1624
Volume 298.4 Å³ per formula unit, formation energy −4682 kJ/mol

### LaNiSb3
Space group Pbcm (No. 57), 40 atoms in the conventional cell
Cell: a = 12.845 Å, b = 6.188 Å, c = 12.190 Å
La ×4 at 0.8046 0.2249 0.7500
La ×4 at 0.7994 0.7500 0.5000
Ni ×8 at 0.5949 0.4515 0.6358
Sb ×4 at 0.2880 0.2743 0.2500
Sb ×8 at 0.0023 0.9873 0.8762
Sb ×4 at 0.5279 0.7500 0.0000
Sb ×4 at 0.7188 0.2500 0.5000
Sb ×4 at 0.5572 0.0936 0.7500
Volume 121.1 Å³ per formula unit, formation energy −365 kJ/mol

### Na3LaZr3P6O24
Space group P1 (No. 1), 111 atoms in the conventional cell
Cell: a = 8.888 Å, b = 8.945 Å, c = 22.740 Å, α = 89.86 °, β = 89.97 °, γ = 60.22 °
Na: neighbours 5 to 8 O at 2.29–3.04 Å
La: neighbours 6 to 7 O at 2.24–2.91 Å
Zr: neighbours 6 O at 2.01–2.17 Å
P: neighbours 4 O at 1.50–1.56 Å
O: neighbours 1 P at 1.50–1.56 Å, 0 to 1 La at 2.24–2.91 Å, 0 to 2 Na at 2.29–3.04 Å, 0 to 1 Zr at 2.01–2.17 Å
Volume 523.0 Å³ per formula unit, formation energy −10729 kJ/mol

### NaNb2O4
Space group P2_1/m (No. 11), 28 atoms in the conventional cell
Cell: a = 5.073 Å, b = 5.860 Å, c = 11.981 Å, β = 90.01 °
Na ×2 at 0.8104 0.2500 0.0029
Na ×2 at 0.8115 0.7500 0.4966
Nb ×4 at 0.6567 0.0047 0.2500
Nb ×2 at 0.8314 0.2500 0.7469
Nb ×2 at 0.8441 0.7500 0.7528
O ×2 at 0.4991 0.2500 0.6472
O ×2 at 0.5055 0.7500 0.8531
O ×2 at 0.5082 0.2500 0.8505
O ×2 at 0.5137 0.7500 0.6493
O ×4 at 0.9923 0.5060 0.1471
O ×4 at 0.9921 0.9996 0.3532
Volume 89.0 Å³ per formula unit, formation energy −1707 kJ/mol

### EuIr2Ga8
Space group Pbam (No. 55), 44 atoms in the conventional cell
Cell: a = 12.572 Å, b = 14.621 Å, c = 4.133 Å
Eu ×4 at 0.6577 0.3191 0.0000
Ga ×2 at 0.0000 0.5000 0.5000
Ga ×2 at 0.0000 0.0000 0.0000
Ga ×4 at 0.1588 0.4568 0.0000
Ga ×4 at 0.9001 0.2509 0.0000
Ga ×4 at 0.0517 0.3146 0.5000
Ga ×4 at 0.8325 0.3758 0.5000
Ga ×4 at 0.6698 0.4854 0.5000
Ga ×4 at 0.2585 0.3224 0.5000
Ga ×4 at 0.4798 0.3674 0.5000
Ir ×4 at 0.3444 0.4054 0.0000
Ir ×4 at 0.9650 0.4028 0.0000
Volume 189.9 Å³ per formula unit, formation energy −566 kJ/mol

### V4O7F5
Space group P1 (No. 1), 16 atoms in the conventional cell
Cell: a = 5.068 Å, b = 5.275 Å, c = 8.693 Å, α = 106.39 °, β = 90.31 °, γ = 118.32 °
V ×1 at 0.1951 0.4424 0.7431
V ×1 at 0.4945 0.9478 0.4930
V ×1 at 0.6947 0.4565 0.2468
V ×1 at 0.9586 0.9706 0.9992
O ×1 at 0.0470 0.2543 0.8683
O ×1 at 0.4672 0.7569 0.6146
O ×1 at 0.6039 0.7630 0.9197
O ×1 at 0.5810 0.7707 0.3282
O ×1 at 0.4338 0.2659 0.0840
O ×1 at 0.5450 0.2747 0.3744
O ×1 at 0.9258 0.2627 0.5824
F ×1 at 0.0816 0.7808 0.4275
F ×1 at 0.1082 0.7623 0.8311
F ×1 at 0.4381 0.2709 0.6713
F ×1 at 0.9851 0.7534 0.1326
F ×1 at 0.9405 0.2672 0.1837
Volume 193.5 Å³ per formula unit, formation energy −3968 kJ/mol